# Crystal structures (computed, machine-learned potential, ±0.05 eV/atom)

### Li5Mn8B8O24
Space group P1 (No. 1), 45 atoms in the conventional cell
Cell: a = 5.227 Å, b = 8.883 Å, c = 11.232 Å, α = 112.92 °, β = 101.44 °, γ = 90.52 °
Li ×1 at 0.9324 0.0612 0.1621
Li ×1 at 0.8709 0.7056 0.4205
Li ×1 at 0.6932 0.8519 0.6606
Li ×1 at 0.5923 0.4577 0.9224
Li ×1 at 0.3548 0.2183 0.4036
Mn ×1 at 0.9148 0.7095 0.1299
Mn ×1 at 0.8507 0.3506 0.3771
Mn ×1 at 0.6491 0.1822 0.6272
Mn ×1 at 0.4049 0.2321 0.1255
Mn ×1 at 0.6084 0.7950 0.8887
Mn ×1 at 0.3540 0.8663 0.3840
Mn ×1 at 0.1730 0.6230 0.6333
Mn ×1 at 0.0836 0.2444 0.8683
B ×1 at 0.8815 0.3695 0.1129
B ×1 at 0.8659 0.0137 0.3777
B ×1 at 0.6284 0.4995 0.6191
B ×1 at 0.4142 0.9023 0.1468
B ×1 at 0.6049 0.1195 0.8637
B ×1 at 0.3653 0.5319 0.3870
B ×1 at 0.1467 0.9730 0.6243
B ×1 at 0.0967 0.5886 0.8684
O ×1 at 0.0013 0.1331 0.3630
O ×1 at 0.9629 0.8617 0.3543
O ×1 at 0.8152 0.2655 0.1696
O ×1 at 0.7450 0.4973 0.1135
O ×1 at 0.8702 0.4776 0.5876
O ×1 at 0.6446 0.8743 0.1007
O ×1 at 0.8698 0.6279 0.9162
O ×1 at 0.6266 0.0428 0.4160
O ×1 at 0.7033 0.2446 0.8322
O ×1 at 0.7293 0.9839 0.8464
O ×1 at 0.5025 0.6658 0.3934
O ×1 at 0.4476 0.3769 0.3376
O ×1 at 0.5474 0.6570 0.6646
O ×1 at 0.3210 0.7955 0.1988
O ×1 at 0.4645 0.3682 0.5960
O ×1 at 0.2742 0.0264 0.1417
O ×1 at 0.3779 0.9704 0.5755
O ×1 at 0.0939 0.3325 0.0527
O ×1 at 0.3845 0.1448 0.9143
O ×1 at 0.1343 0.5474 0.4358
O ×1 at 0.2259 0.4601 0.8723
O ×1 at 0.2029 0.6935 0.8179
O ×1 at 0.0483 0.1236 0.6797
O ×1 at 0.0213 0.8329 0.6124
Volume 468.6 Å³ per formula unit, formation energy -2.402 eV/atom

### Na3Be
Space group I4/mmm (No. 139), 8 atoms in the conventional cell
Cell: a = 5.258 Å, c = 7.485 Å
Na ×4 at 0.0000 0.5000 0.2500
Na ×2 at 0.5000 0.5000 0.0000
Be ×2 at 0.0000 0.0000 0.0000
Volume 103.5 Å³ per formula unit, formation energy 0.476 eV/atom

### CdRhO3
Space group Amm2 (No. 38), 10 atoms in the conventional cell
Cell: a = 3.767 Å, b = 5.916 Å, c = 5.130 Å
Cd ×2 at 0.5000 0.0000 0.0277
Rh ×2 at 0.0000 0.0000 0.5132
O ×4 at 0.0000 0.2989 0.6939
O ×2 at 0.5000 0.0000 0.5714
Volume 57.2 Å³ per formula unit, formation energy -0.671 eV/atom